Crystal structures (calculated, ±5 kJ/mol per atom)

NaMgH12PO11
Space group P4_2/mmc (No. 131), 52 atoms in the conventional cell
Cell: a = 6.668 Å, c = 11.057 Å
Na ×2 at 0.0000 0.0000 0.5000; neighbours 6 O at 2.35–2.76 Å
Mg ×2 at 0.0000 0.5000 0.5000; neighbours 6 O at 2.03–2.11 Å
P ×2 at 0.5000 0.5000 0.7500; neighbours 4 O at 1.54 Å
H ×16 at 0.6856 0.7158 0.5698; neighbours 1 O at 0.99 Å
H ×8 at 0.8823 0.5000 0.7376; neighbours 1 O at 0.99 Å
O ×8 at 0.6890 0.5000 0.8298; neighbours 1 P at 1.54 Å
O ×8 at 0.7788 0.7253 0.5000; neighbours 2 H at 0.99 Å, 1 Mg at 2.11 Å, 1 Na at 2.35 Å
O ×4 at 0.0000 0.5000 0.6832; neighbours 2 H at 0.99 Å, 1 Mg at 2.03 Å
O ×2 at 0.0000 0.0000 0.7500; neighbours 2 Na at 2.76 Å
Volume 245.8 Å³ per formula unit, formation energy -3631 kJ/mol

---

Na3MgHP2O8
Space group P-1 (No. 2), 15 atoms in the conventional cell
Cell: a = 5.129 Å, b = 5.180 Å, c = 6.778 Å, α = 90.36 °, β = 91.79 °, γ = 117.15 °
Na ×2 at 0.6617 0.2961 0.7867; neighbours 8 O at 2.28–2.89 Å
Na ×1 at 0.0000 0.0000 0.5000; neighbours 6 O at 2.43–2.46 Å
Mg ×1 at 0.0000 0.0000 0.0000; neighbours 6 O at 2.02–2.13 Å
P ×2 at 0.6616 0.3546 0.2433; neighbours 4 O at 1.52–1.57 Å
H ×1 at 0.0000 0.5000 0.5000
O ×2 at 0.7848 0.2168 0.0991; neighbours 1 P at 1.52 Å, 1 Mg at 2.02 Å, 3 Na at 2.28–2.89 Å
O ×2 at 0.7888 0.6819 0.2114; neighbours 1 P at 1.53 Å, 1 Mg at 2.11 Å, 3 Na at 2.37–2.77 Å
O ×2 at 0.7590 0.3131 0.4571; neighbours 1 P at 1.57 Å, 2 Na at 2.30–2.46 Å
O ×2 at 0.6730 0.7922 0.7724; neighbours 1 P at 1.53 Å, 1 Mg at 2.13 Å, 3 Na at 2.44–2.64 Å
Volume 160.1 Å³ per formula unit, formation energy -3691 kJ/mol

---

Na3MgH24P3O22
Space group P2_1/c (No. 14), 212 atoms in the conventional cell
Cell: a = 14.606 Å, b = 9.136 Å, c = 20.849 Å, β = 134.31 °
Na ×4 at 0.9329 0.9675 0.7910; neighbours 6 O at 2.37–2.53 Å
Na ×4 at 0.3091 0.2332 0.0627; neighbours 6 O at 2.34–2.63 Å
Na ×4 at 0.1826 0.8125 0.7957; neighbours 5 O at 2.37–2.39 Å
Mg ×4 at 0.4273 0.9549 0.1788; neighbours 6 O at 2.03–2.12 Å
P ×4 at 0.5016 0.7283 0.0969; neighbours 4 O at 1.51–1.63 Å
P ×4 at 0.2000 0.7197 0.0914; neighbours 4 O at 1.51–1.62 Å
P ×4 at 0.2404 0.8403 0.9819; neighbours 4 O at 1.48–1.59 Å
H ×4 at 0.5408 0.9949 0.3450; neighbours 1 O at 0.98 Å
H ×4 at 0.6472 0.9896 0.3428; neighbours 1 O at 0.99 Å
H ×4 at 0.5574 0.1141 0.1556; neighbours 1 O at 0.98 Å
H ×4 at 0.5765 0.1928 0.2315; neighbours 1 O at 0.98 Å
H ×4 at 0.3781 0.1936 0.2306; neighbours 1 O at 0.98 Å
H ×4 at 0.2470 0.1098 0.1582; neighbours 1 O at 0.98 Å
H ×4 at 0.8626 0.6554 0.7601; neighbours 1 O at 0.98 Å
H ×4 at 0.7498 0.7305 0.6716; neighbours 1 O at 0.97 Å
H ×4 at 0.9359 0.7651 0.6223; neighbours 1 O at 0.97 Å
H ×4 at 0.9248 0.7142 0.6873; neighbours 1 O at 0.98 Å
H ×4 at 0.9686 0.8751 0.9451; neighbours 1 O at 0.98 Å
H ×4 at 0.9149 0.0324 0.9117; neighbours 1 O at 0.98 Å
H ×4 at 0.8062 0.9825 0.6061; neighbours 1 O at 0.97 Å
H ×4 at 0.8857 0.1257 0.6420; neighbours 1 O at 0.96 Å
H ×4 at 0.2768 0.6296 0.7396; neighbours 1 O at 0.97 Å
H ×4 at 0.3419 0.5477 0.8258; neighbours 1 O at 0.97 Å
H ×4 at 0.3703 0.3173 0.9615; neighbours 1 O at 0.98 Å
H ×4 at 0.4026 0.4439 0.0240; neighbours 1 O at 0.98 Å
H ×4 at 0.1403 0.4325 0.0238; neighbours 1 O at 0.98 Å
H ×4 at 0.0454 0.3017 0.9736; neighbours 1 O at 0.98 Å
H ×4 at 0.4479 0.8703 0.9540; neighbours 1 O at 0.97 Å
H ×4 at 0.3992 0.0215 0.9052; neighbours 1 O at 0.98 Å
H ×4 at 0.1535 0.9831 0.6616; neighbours 1 O at 0.98 Å
H ×4 at 0.0269 0.9726 0.6373; neighbours 1 O at 0.97 Å
O ×4 at 0.5131 0.5642 0.1085; neighbours 1 P at 1.51 Å
O ×4 at 0.5212 0.8054 0.1699; neighbours 1 P at 1.51 Å, 1 Mg at 2.03 Å
O ×4 at 0.5789 0.7919 0.0797; neighbours 1 P at 1.52 Å
O ×4 at 0.3551 0.7599 0.0026; neighbours 2 P at 1.59–1.63 Å
O ×4 at 0.0770 0.7917 0.0522; neighbours 1 P at 1.51 Å
O ×4 at 0.2089 0.5586 0.1116; neighbours 1 P at 1.51 Å
O ×4 at 0.3174 0.8041 0.1715; neighbours 1 P at 1.52 Å, 1 Mg at 2.04 Å
O ×4 at 0.2004 0.7203 0.0140; neighbours 2 P at 1.59–1.62 Å
O ×4 at 0.1365 0.8516 0.8830; neighbours 1 P at 1.48 Å, 2 Na at 2.37–2.38 Å
O ×4 at 0.2877 0.9737 0.0393; neighbours 1 P at 1.50 Å, 1 Mg at 2.09 Å, 1 Na at 2.40 Å
O ×4 at 0.5664 0.9449 0.3177; neighbours 2 H at 0.98 Å, 1 Mg at 2.07 Å, 1 Na at 2.63 Å
O ×4 at 0.5181 0.1305 0.1785; neighbours 2 H at 0.98 Å, 1 Mg at 2.08 Å, 1 Na at 2.39 Å
O ×4 at 0.3307 0.1276 0.1791; neighbours 2 H at 0.98 Å, 1 Mg at 2.12 Å, 1 Na at 2.42 Å
O ×4 at 0.8423 0.7369 0.7215; neighbours 2 H at 0.97 Å, 1 Na at 2.37 Å
O ×4 at 0.9779 0.7057 0.6749; neighbours 2 H at 0.97 Å, 2 Na at 2.38 Å
O ×4 at 0.9067 0.9330 0.8906; neighbours 2 H at 0.98 Å, 1 Na at 2.38 Å
O ×4 at 0.8851 0.0281 0.6595; neighbours 2 H at 0.96 Å, 1 Na at 2.38 Å
O ×4 at 0.2681 0.6096 0.7807; neighbours 2 H at 0.97 Å, 2 Na at 2.37–2.53 Å
O ×4 at 0.3376 0.3696 0.9828; neighbours 2 H at 0.98 Å, 1 Na at 2.34 Å
O ×4 at 0.1132 0.3519 0.9828; neighbours 2 H at 0.98 Å, 1 Na at 2.34 Å
O ×4 at 0.3903 0.9154 0.8951; neighbours 2 H at 0.97 Å, 1 Na at 2.37 Å
O ×4 at 0.1173 0.9913 0.6871; neighbours 2 H at 0.97 Å, 1 Na at 2.39 Å
Volume 497.7 Å³ per formula unit, formation energy -8298 kJ/mol

---

NaMg3H2P3O12
Space group C2/c (No. 15), 84 atoms in the conventional cell
Cell: a = 11.733 Å, b = 12.021 Å, c = 6.462 Å, β = 113.73 °
Na ×4 at 0.5000 0.4566 0.7500; neighbours 8 O at 2.31–2.89 Å
Mg ×4 at 0.5000 0.2250 0.2500; neighbours 6 O at 2.08–2.19 Å
Mg ×8 at 0.7874 0.8375 0.3730; neighbours 6 O at 2.02–2.11 Å
P ×4 at 0.5000 0.8138 0.2500; neighbours 4 O at 1.53–1.55 Å
P ×8 at 0.7827 0.1110 0.3875; neighbours 4 O at 1.51–1.60 Å
H ×8 at 0.6164 0.0097 0.3082; neighbours 1 O at 1.03 Å
O ×8 at 0.5371 0.7392 0.4628; neighbours 1 P at 1.55 Å, 2 Mg at 2.11 Å, 1 Na at 2.67 Å
O ×8 at 0.6083 0.8886 0.2633; neighbours 1 P at 1.53 Å, 1 Mg at 2.02 Å
O ×8 at 0.3437 0.6731 0.6110; neighbours 1 P at 1.52 Å, 2 Mg at 2.05–2.08 Å
O ×8 at 0.6396 0.0925 0.3409; neighbours 1 H at 1.03 Å, 1 P at 1.60 Å, 1 Mg at 2.19 Å
O ×8 at 0.7850 0.1782 0.1912; neighbours 1 P at 1.51 Å, 2 Mg at 2.07 Å, 1 Na at 2.89 Å
O ×8 at 0.8438 0.9983 0.4035; neighbours 1 P at 1.52 Å, 1 Mg at 2.03 Å, 2 Na at 2.31–2.47 Å
Volume 208.6 Å³ per formula unit, formation energy -5382 kJ/mol

---

Na2MgH12P4O18
Space group P2_1/m (No. 11), 74 atoms in the conventional cell
Cell: a = 7.961 Å, b = 11.424 Å, c = 9.067 Å, β = 113.80 °
Na ×2 at 0.7672 0.7500 0.5888; neighbours 6 O at 2.29–2.46 Å
Na ×2 at 0.0173 0.7500 0.0545; neighbours 6 O at 2.31–2.53 Å
Mg ×2 at 0.5196 0.2500 0.7612; neighbours 6 O at 2.05–2.12 Å
P ×4 at 0.6982 0.5119 0.8532; neighbours 4 O at 1.49–1.61 Å
P ×4 at 0.3023 0.5010 0.6613; neighbours 4 O at 1.49–1.60 Å
H ×4 at 0.7525 0.5059 0.6349; neighbours 1 O at 1.00 Å
H ×4 at 0.1700 0.4829 0.8294; neighbours 1 O at 1.00 Å
H ×4 at 0.3850 0.6825 0.4818; neighbours 1 O at 0.98 Å
H ×4 at 0.1166 0.6821 0.7944; neighbours 1 O at 0.97 Å
H ×4 at 0.0662 0.6833 0.3768; neighbours 1 O at 0.97 Å
H ×4 at 0.3765 0.3163 0.9668; neighbours 1 O at 0.97 Å
O ×4 at 0.7531 0.5632 0.7187; neighbours 1 H at 1.00 Å, 1 P at 1.57 Å, 1 Na at 2.46 Å
O ×4 at 0.4873 0.5496 0.8004; neighbours 2 P at 1.60 Å
O ×4 at 0.7111 0.3813 0.8584; neighbours 1 P at 1.49 Å, 1 Mg at 2.07 Å, 1 Na at 2.48 Å
O ×4 at 0.7981 0.5800 0.0047; neighbours 1 P at 1.50 Å, 1 Na at 2.53 Å
O ×4 at 0.1564 0.5288 0.7309; neighbours 1 H at 1.00 Å, 1 P at 1.56 Å
O ×4 at 0.2567 0.5733 0.5122; neighbours 1 P at 1.50 Å
O ×4 at 0.3254 0.3734 0.6423; neighbours 1 P at 1.49 Å, 1 Mg at 2.05 Å, 1 Na at 2.38 Å
O ×2 at 0.4461 0.7500 0.4588; neighbours 2 H at 0.98 Å, 1 Mg at 2.12 Å, 1 Na at 2.34 Å
O ×2 at 0.0481 0.7500 0.8021; neighbours 2 H at 0.97 Å, 2 Na at 2.29–2.40 Å
O ×2 at 0.0134 0.7500 0.3081; neighbours 2 H at 0.97 Å, 1 Na at 2.31 Å
O ×2 at 0.4464 0.2500 0.9554; neighbours 2 H at 0.97 Å, 1 Mg at 2.07 Å
Volume 377.2 Å³ per formula unit, formation energy -6818 kJ/mol

---

NaMgH8P3O10
Space group Pbca (No. 61), 184 atoms in the conventional cell
Cell: a = 9.035 Å, b = 14.631 Å, c = 14.653 Å
Na ×8 at 0.9364 0.6588 0.9327; neighbours 6 O at 2.31–2.82 Å
Mg ×8 at 0.5536 0.6604 0.9532; neighbours 6 O at 2.04–2.12 Å
P ×8 at 0.7722 0.9690 0.9932; neighbours 1 H at 1.39 Å, 3 O at 1.50–1.59 Å
P ×8 at 0.2616 0.7766 0.8799; neighbours 1 H at 1.39 Å, 3 O at 1.50–1.59 Å
P ×8 at 0.5414 0.5302 0.7625; neighbours 1 H at 1.39 Å, 3 O at 1.50–1.58 Å
H ×8 at 0.2400 0.5439 0.9152; neighbours 1 P at 1.39 Å
H ×8 at 0.9149 0.4650 0.8980; neighbours 1 O at 1.01 Å
H ×8 at 0.6954 0.8045 0.8969; neighbours 1 O at 0.97 Å
H ×8 at 0.9729 0.9197 0.8603; neighbours 1 O at 0.99 Å
H ×8 at 0.2681 0.8605 0.8357; neighbours 1 P at 1.39 Å
H ×8 at 0.7124 0.7350 0.8165; neighbours 1 O at 0.97 Å
H ×8 at 0.3461 0.6638 0.8022; neighbours 1 O at 1.00 Å
H ×8 at 0.6956 0.5312 0.7632; neighbours 1 P at 1.39 Å
O ×8 at 0.7238 0.5691 0.9711; neighbours 1 P at 1.50 Å, 1 Mg at 2.05 Å, 1 Na at 2.39 Å
O ×8 at 0.9085 0.9147 0.9702; neighbours 1 P at 1.50 Å, 1 Mg at 2.05 Å
O ×8 at 0.6344 0.9236 0.9437; neighbours 1 H at 1.01 Å, 1 P at 1.59 Å, 1 Na at 2.82 Å
O ×8 at 0.4009 0.7616 0.9332; neighbours 1 P at 1.50 Å, 1 Mg at 2.04 Å, 1 Na at 2.31 Å
O ×8 at 0.1180 0.7701 0.9308; neighbours 1 P at 1.50 Å, 1 Mg at 2.06 Å, 1 Na at 2.31 Å
O ×8 at 0.7122 0.7405 0.8827; neighbours 2 H at 0.97 Å, 1 Mg at 2.12 Å, 1 Na at 2.46 Å
O ×8 at 0.9849 0.5403 0.8330; neighbours 1 P at 1.50 Å, 1 Na at 2.31 Å
O ×8 at 0.4894 0.6023 0.8292; neighbours 1 P at 1.51 Å, 1 Mg at 2.09 Å
O ×8 at 0.2580 0.7048 0.7983; neighbours 1 H at 1.00 Å, 1 P at 1.59 Å
O ×8 at 0.4984 0.4314 0.7963; neighbours 1 H at 0.99 Å, 1 P at 1.58 Å
Volume 242.1 Å³ per formula unit, formation energy -3954 kJ/mol